Relaxed crystal structures (calculated, machine-learned potential, ±0.7 kcal/mol per atom)

### BiMoO3
Space group Pm-3m (No. 221), 5 atoms in the conventional cell
Cell: a = 3.994 Å
Bi ×1 at 0.0000 0.0000 0.0000; neighbours 12 O at 2.82 Å
Mo ×1 at 0.5000 0.5000 0.5000; neighbours 6 O at 2.00 Å
O ×3 at 0.5000 0.5000 0.0000; neighbours 2 Mo at 2.00 Å, 4 Bi at 2.82 Å
Volume 63.7 Å³ per formula unit, formation energy −150 kcal/mol

### BaCuYBiO5
Space group P4mm (No. 99), 9 atoms in the conventional cell
Cell: a = 3.876 Å, c = 9.072 Å
Ba ×1 at 0.0000 0.0000 0.0511; neighbours 8 O at 2.81–2.86 Å
Y ×1 at 0.0000 0.0000 0.4404; neighbours 8 O at 2.37–2.41 Å
Cu ×1 at 0.5000 0.5000 0.2570; neighbours 4 O at 1.95 Å
Bi ×1 at 0.5000 0.5000 0.7108; neighbours 5 O at 2.23–2.47 Å
O ×2 at 0.0000 0.5000 0.5901; neighbours 2 Bi at 2.23 Å, 2 Y at 2.37 Å
O ×2 at 0.0000 0.5000 0.2826; neighbours 2 Cu at 1.95 Å, 2 Y at 2.41 Å, 2 Ba at 2.86 Å
O ×1 at 0.5000 0.5000 0.9833; neighbours 1 Bi at 2.47 Å, 4 Ba at 2.81 Å
Volume 136.3 Å³ per formula unit, formation energy −463 kcal/mol